# Reactions of B2O3 with oxides of the alkali metals (computed, machine-learned potential, ±0.07 eV)

{"element": "Li", "reaction": "Li2O + B2O3 = 2 LiBO2", "energy per formula unit of product (eV)": "-0.97"}
{"element": "Na", "reaction": "Na2O + B2O3 = 2 NaBO2", "energy per formula unit of product (eV)": "-1.35"}
{"element": "K", "reaction": "K2O + B2O3 = 2 KBO2", "energy per formula unit of product (eV)": "-1.78"}
{"element": "Rb", "reaction": "Rb2O + B2O3 = 2 RbBO2", "energy per formula unit of product (eV)": "-1.83"}
{"element": "Cs", "reaction": "Cs2O + B2O3 = 2 CsBO2", "energy per formula unit of product (eV)": "-1.72"}


# Reactions of CO2 with oxides of the alkali metals (±10 kJ/mol)

element  reaction             energy per formula unit of product (kJ/mol)
Li       Li2O + CO2 = Li2CO3  -199
Na       Na2O + CO2 = Na2CO3  -299
K        K2O + CO2 = K2CO3    -377
Rb       Rb2O + CO2 = Rb2CO3  -390
Cs       Cs2O + CO2 = Cs2CO3  -376


# Reactions of CrO3 with oxides of the alkali metals (±3 kcal/mol)

{"element": "Li", "reaction": "Li2O + CrO3 → Li2CrO4", "reaction energy per formula unit formed (kcal/mol)": "-49", "change in volume (%)": "7.3"}
{"element": "Na", "reaction": "Na2O + CrO3 → Na2CrO4", "reaction energy per formula unit formed (kcal/mol)": "-82", "change in volume (%)": "-4.0"}
{"element": "K", "reaction": "K2O + CrO3 → K2CrO4", "reaction energy per formula unit formed (kcal/mol)": "-110", "change in volume (%)": "-5.6"}
{"element": "Rb", "reaction": "Rb2O + CrO3 → Rb2CrO4", "reaction energy per formula unit formed (kcal/mol)": "-118", "change in volume (%)": "-4.5"}
{"element": "Cs", "reaction": "Cs2O + CrO3 → Cs2CrO4", "reaction energy per formula unit formed (kcal/mol)": "-119", "change in volume (%)": "-5.2"}